# Crystal structures (computed, ±0.03 eV per atom)

Na2SrV4O12
Space group P4/nbm (No. 125), 38 atoms in the conventional cell
Cell: a = 10.576 Å, c = 4.913 Å
Na ×4; neighbours 6 O at 2.39–2.59 Å
Sr ×2; neighbours 8 O at 2.55 Å
V ×8; neighbours 4 O at 1.65–1.80 Å
O ×16; neighbours 1 V at 1.65 Å, 1 Na at 2.39 Å, 1 Sr at 2.55 Å
O ×8; neighbours 2 V at 1.80 Å, 1 Na at 2.59 Å
Volume 274.8 Å³ per formula unit, formation energy -48.61 eV per formula unit

Na2SrV3O9
Space group P2_1/c (No. 14), 60 atoms in the conventional cell
Cell: a = 5.408 Å, b = 14.843 Å, c = 10.040 Å, β = 97.55 °
Na ×4; neighbours 6 O at 2.39–2.62 Å
Na ×4; neighbours 6 O at 2.38–2.62 Å
Sr ×4; neighbours 10 O at 2.55–3.01 Å
V ×4; neighbours 5 O at 1.62–1.96 Å
V ×4; neighbours 4 O at 1.67–1.77 Å
V ×4; neighbours 4 O at 1.67–1.76 Å
O ×4; neighbours 1 V at 1.62 Å, 3 Na at 2.47–2.62 Å
O ×4; neighbours 2 V at 1.76–1.94 Å, 1 Na at 2.40 Å, 1 Sr at 2.61 Å
O ×4; neighbours 1 V at 1.67 Å, 1 Na at 2.38 Å, 1 Sr at 2.57 Å
O ×4; neighbours 1 V at 1.67 Å, 3 Na at 2.40–2.48 Å
O ×4; neighbours 2 V at 1.77–1.95 Å, 2 Sr at 2.61–2.64 Å
O ×4; neighbours 1 V at 1.68 Å, 1 Na at 2.62 Å, 2 Sr at 2.73–3.01 Å
O ×4; neighbours 2 V at 1.76–1.95 Å, 2 Sr at 2.55–2.71 Å
O ×4; neighbours 2 V at 1.76–1.96 Å, 1 Na at 2.39 Å, 1 Sr at 2.65 Å
O ×4; neighbours 1 V at 1.68 Å, 2 Na at 2.46–2.53 Å, 1 Sr at 2.63 Å
Volume 199.7 Å³ per formula unit, formation energy -39.41 eV per formula unit

NaSrZrVO6
Space group P1 (No. 1), 10 atoms in the conventional cell
Cell: a = 5.511 Å, b = 5.538 Å, c = 5.563 Å, α = 119.58 °, β = 90.28 °, γ = 119.70 °
Na ×1; neighbours 10 O at 2.43–3.00 Å
Sr ×1; neighbours 12 O at 2.49–3.09 Å
Zr ×1; neighbours 6 O at 1.95–2.24 Å
V ×1; neighbours 6 O at 1.75–2.07 Å
O ×1; neighbours 1 V at 1.98 Å, 1 Zr at 1.99 Å, 1 Na at 2.43 Å, 2 Sr at 2.59–3.02 Å
O ×1; neighbours 1 V at 1.78 Å, 1 Zr at 2.18 Å, 2 Na at 2.67–2.92 Å, 2 Sr at 2.74–2.80 Å
O ×1; neighbours 1 V at 1.75 Å, 1 Zr at 2.24 Å, 2 Sr at 2.49–3.09 Å, 2 Na at 2.78–2.81 Å
O ×1; neighbours 1 Zr at 1.95 Å, 1 V at 2.07 Å, 2 Na at 2.56–3.00 Å, 2 Sr at 2.74–2.81 Å
O ×1; neighbours 1 V at 1.96 Å, 1 Zr at 2.00 Å, 1 Na at 2.43 Å, 2 Sr at 2.56–3.06 Å
O ×1; neighbours 1 V at 1.79 Å, 1 Zr at 2.17 Å, 2 Na at 2.61–2.99 Å, 2 Sr at 2.77 Å
Volume 121.0 Å³ per formula unit, formation energy -29.47 eV per formula unit

NaSrYWO6
Space group F-43m (No. 216), 40 atoms in the conventional cell
Cell: a = 8.202 Å
Na ×4; neighbours 12 O at 2.90 Å
Sr ×4; neighbours 12 O at 2.90 Å
Y ×4; neighbours 6 O at 2.19 Å
W ×4; neighbours 6 O at 1.91 Å
O ×24; neighbours 1 W at 1.91 Å, 1 Y at 2.19 Å, 2 Sr at 2.90 Å, 2 Na at 2.90 Å
Volume 137.9 Å³ per formula unit, formation energy -29.16 eV per formula unit

Na2Ta2O5
Space group Cc (No. 9), 36 atoms in the conventional cell
Cell: a = 16.664 Å, b = 5.406 Å, c = 5.419 Å, β = 108.80 °
Na ×4; neighbours 9 O at 2.31–2.97 Å
Na ×4; neighbours 9 O at 2.44–2.97 Å
Ta ×4; neighbours 6 O at 1.89–2.12 Å
Ta ×4; neighbours 4 O at 1.87–2.06 Å
O ×4; neighbours 2 Ta at 1.96 Å, 3 Na at 2.44–2.97 Å
O ×4; neighbours 2 Ta at 1.95–1.97 Å, 3 Na at 2.31–2.80 Å
O ×4; neighbours 2 Ta at 1.87–2.12 Å, 4 Na at 2.46–2.96 Å
O ×4; neighbours 2 Ta at 1.89–2.06 Å, 4 Na at 2.48–2.93 Å
O ×4; neighbours 2 Ta at 1.96 Å, 4 Na at 2.55–2.97 Å
Volume 115.5 Å³ per formula unit, formation energy -22.32 eV per formula unit

NaTaO3
Space group Pnma (No. 62), 20 atoms in the conventional cell
Cell: a = 5.504 Å, b = 7.752 Å, c = 5.439 Å
Na ×4; neighbours 9 O at 2.38–2.99 Å
Ta ×4; neighbours 6 O at 1.98 Å
O ×8; neighbours 2 Ta at 1.98 Å, 3 Na at 2.40–2.70 Å
O ×4; neighbours 2 Ta at 1.98 Å, 3 Na at 2.38–2.99 Å
Volume 58.0 Å³ per formula unit, formation energy -14.51 eV per formula unit

Na5TaO5
Space group C2/c (No. 15), 44 atoms in the conventional cell
Cell: a = 6.259 Å, b = 10.175 Å, c = 9.981 Å, β = 106.70 °
Na ×8; neighbours 4 O at 2.27–2.40 Å
Na ×8; neighbours 5 O at 2.32–2.44 Å
Na ×4; neighbours 5 O at 2.28–2.41 Å
Ta ×4; neighbours 5 O at 1.89–2.00 Å
O ×4; neighbours 1 Ta at 1.89 Å, 5 Na at 2.34–2.44 Å
O ×8; neighbours 1 Ta at 1.92 Å, 4 Na at 2.28–2.42 Å
O ×8; neighbours 1 Ta at 2.00 Å, 5 Na at 2.27–2.40 Å
Volume 152.2 Å³ per formula unit, formation energy -24.68 eV per formula unit

NaTa4O8
Space group Cm (No. 8), 78 atoms in the conventional cell
Cell: a = 9.578 Å, b = 10.259 Å, c = 9.575 Å, β = 95.66 °
Na ×2; neighbours 8 O at 2.32–2.61 Å
Na ×2; neighbours 8 O at 2.26–2.62 Å
Na ×2; neighbours 8 O at 2.33–2.62 Å
Ta ×2; neighbours 4 O at 2.01 Å, 1 Ta at 2.64 Å
Ta ×2; neighbours 4 O at 2.00 Å, 1 Ta at 2.69 Å
Ta ×2; neighbours 4 O at 1.99–2.01 Å, 1 Ta at 2.69 Å
Ta ×2; neighbours 4 O at 2.00–2.02 Å, 1 Ta at 2.64 Å
Ta ×4; neighbours 6 O at 1.94–2.12 Å
Ta ×4; neighbours 6 O at 1.96–2.14 Å
Ta ×4; neighbours 6 O at 1.97–2.15 Å
Ta ×4; neighbours 6 O at 1.93–2.12 Å
O ×4; neighbours 2 Ta at 1.98–2.01 Å, 2 Na at 2.41–2.61 Å
O ×4; neighbours 2 Ta at 1.94–1.99 Å, 1 Na at 2.39 Å
O ×4; neighbours 2 Ta at 1.93–1.95 Å, 1 Na at 2.26 Å
O ×4; neighbours 2 Ta at 1.96 Å, 2 Na at 2.32 Å
O ×4; neighbours 3 Ta at 2.01–2.12 Å, 1 Na at 2.59 Å
O ×4; neighbours 3 Ta at 2.00–2.13 Å, 1 Na at 2.62 Å
O ×4; neighbours 3 Ta at 1.99–2.10 Å
O ×4; neighbours 3 Ta at 2.00–2.15 Å, 1 Na at 2.55 Å
O ×4; neighbours 3 Ta at 1.99–2.11 Å
O ×4; neighbours 3 Ta at 2.01–2.14 Å, 1 Na at 2.61 Å
O ×4; neighbours 3 Ta at 2.00–2.12 Å, 1 Na at 2.62 Å
O ×4; neighbours 3 Ta at 2.01–2.13 Å, 1 Na at 2.56 Å
Volume 156.1 Å³ per formula unit, formation energy -36.57 eV per formula unit